Crystal structure (calculated, from a machine-learned potential, ±3 kJ/mol per atom)

### Dy6Se11
Space group P1 (No. 1), 68 atoms in the conventional cell
Cell: a = 11.449 Å, b = 11.484 Å, c = 11.988 Å, α = 89.94 °, β = 89.76 °, γ = 88.95 °
Dy: neighbours 7 to 9 Se at 2.83–3.71 Å
Se: neighbours 4 to 5 Dy at 2.83–3.71 Å, 0 to 2 Se at 2.40–2.84 Å
Volume 394.0 Å³ per formula unit, formation energy -3203 kJ/mol

Crystal structure (±0.03 eV/atom)

DySe2
Space group P4/nmm (No. 129), 6 atoms in the conventional cell, origin choice 2
Cell: a = 4.033 Å, c = 8.201 Å
Dy ×2 at 0.2500 0.2500 0.7255; neighbours 9 Se at 2.93–3.02 Å
Se ×2 at 0.2500 0.7500 0.0000; neighbours 4 Se at 2.85 Å, 4 Dy at 3.02 Å
Se ×2 at 0.2500 0.2500 0.3683; neighbours 5 Dy at 2.93–2.95 Å
Volume 66.7 Å³ per formula unit, formation energy -1.823 eV/atom